Mixtures of solids and their lowest-energy products at 0 K (computed, machine-learned potential)

LaF3 + VF5: no products of lower energy found
NbCl5 + SiCl4: no products of lower energy found
AlI3 + Cr: no products of lower energy found


Al2O3 + Ta: no products of lower energy found

USe3 + 3 Eu -> U + 3 EuSe
Formation energies (eV): USe3 -5.000; Eu 0.000; U 0.000; EuSe -4.732.
ΔE = 1×(0.000) + 3×(-4.732) − 1×(-5.000) − 3×(0.000) ≈ -9.20 ± 0.3 eV

Cs2Te + Ho: no products of lower energy found